## Lowest-energy products of mixtures of solids, 0 K (computed, from a machine-learned potential)

EuSe + ReSe2: no products of lower energy found
2 AlF3 + 3 Sr → 2 Al + 3 SrF2   -159 ± 5 kcal/mol
TcI4 + NaI: no products of lower energy found